Relaxed crystal structures (calculated, ±1.2 kcal/mol per atom)

### ZnCdSb2
Space group P2_12_12_1 (No. 19), 16 atoms in the conventional cell
Cell: a = 6.281 Å, b = 7.993 Å, c = 8.289 Å
Zn ×4; neighbours 4 Sb at 2.69–2.90 Å, 1 Cd at 2.94 Å
Cd ×4; neighbours 4 Sb at 2.75–3.03 Å, 1 Zn at 2.94 Å
Sb ×4; neighbours 3 Cd at 2.75–2.85 Å, 1 Sb at 2.81 Å, 1 Zn at 2.90 Å
Sb ×4; neighbours 3 Zn at 2.69–2.79 Å, 1 Sb at 2.81 Å, 1 Cd at 3.03 Å
Volume 104.0 Å³ per formula unit, formation energy -6 kcal/mol

---

### Zr5CdSb2
Space group I4/mcm (No. 140), 32 atoms in the conventional cell
Cell: a = 11.140 Å, c = 5.572 Å
Zr ×4; neighbours 10 Zr at 2.79–3.49 Å, 4 Sb at 2.93 Å
Zr ×16; neighbours 4 Sb at 2.96–3.20 Å, 2 Cd at 2.98 Å, 9 Zr at 3.13–3.73 Å
Cd ×4; neighbours 2 Cd at 2.79 Å, 8 Zr at 2.98 Å
Sb ×8; neighbours 10 Zr at 2.93–3.20 Å
Volume 172.9 Å³ per formula unit, formation energy -117 kcal/mol